Relaxed crystal structures (calculated, machine-learned potential, ±3 kJ/mol per atom)

LiNiPO4
Space group R3 (No. 146), 126 atoms in the conventional cell
Cell: a = 13.304 Å, c = 9.350 Å
Li ×9 at 0.5503 0.8639 0.5792; neighbours 4 O at 1.86–2.01 Å
Li ×9 at 0.7877 0.8054 0.4163; neighbours 4 O at 1.87–1.97 Å
Ni ×9 at 0.8201 0.0193 0.2526; neighbours 4 O at 1.94 Å
Ni ×9 at 0.7912 0.8198 0.7512; neighbours 4 O at 1.94–1.97 Å
P ×9 at 0.4598 0.1331 0.4159; neighbours 4 O at 1.53 Å
P ×9 at 0.2112 0.1966 0.5816; neighbours 4 O at 1.53–1.55 Å
O ×9 at 0.4596 0.2017 0.2839; neighbours 1 P at 1.54 Å, 1 Ni at 1.97 Å, 1 Li at 1.98 Å
O ×9 at 0.3252 0.3125 0.5879; neighbours 1 P at 1.53 Å, 1 Li at 1.91 Å, 1 Ni at 1.94 Å
O ×9 at 0.3483 0.0148 0.4212; neighbours 1 P at 1.53 Å, 1 Li at 1.87 Å, 1 Ni at 1.95 Å
O ×9 at 0.2290 0.4436 0.7410; neighbours 1 P at 1.54 Å, 1 Li at 1.86 Å, 1 Ni at 1.95 Å
O ×9 at 0.1964 0.1249 0.7183; neighbours 1 P at 1.55 Å, 1 Ni at 1.97 Å, 1 Li at 2.01 Å
O ×9 at 0.8087 0.8691 0.2211; neighbours 1 P at 1.54 Å, 1 Ni at 1.95 Å, 1 Li at 1.97 Å
O ×9 at 0.7769 0.8881 0.5741; neighbours 1 P at 1.54 Å, 1 Li at 1.89 Å, 1 Ni at 1.94 Å
O ×9 at 0.8711 0.0765 0.4466; neighbours 1 P at 1.53 Å, 1 Li at 1.90 Å, 1 Ni at 1.95 Å
Volume 79.6 Å³ per formula unit, formation energy -1507 kJ/mol

---

LiNi4P3O12
Space group P2_1/c (No. 14), 80 atoms in the conventional cell
Cell: a = 7.345 Å, b = 12.912 Å, c = 10.150 Å, β = 90.86 °
Li ×4 at 0.2205 0.7457 0.7919; neighbours 4 O at 1.93–2.35 Å
Ni ×4 at 0.6274 0.9643 0.2932; neighbours 5 O at 1.91–2.25 Å
Ni ×4 at 0.8620 0.9898 0.7908; neighbours 5 O at 1.90–2.35 Å
Ni ×4 at 0.8991 0.8295 0.5251; neighbours 5 O at 1.92–2.14 Å
Ni ×4 at 0.5836 0.8310 0.9906; neighbours 4 O at 1.92–2.00 Å
P ×4 at 0.2524 0.9489 0.9175; neighbours 4 O at 1.49–1.57 Å
P ×4 at 0.2577 0.9318 0.4384; neighbours 4 O at 1.50–1.56 Å
P ×4 at 0.7975 0.7579 0.7543; neighbours 4 O at 1.52–1.55 Å
O ×4 at 0.6169 0.9559 0.0935; neighbours 1 P at 1.57 Å, 2 Ni at 1.93–2.03 Å
O ×4 at 0.8532 0.9685 0.5948; neighbours 1 P at 1.56 Å, 2 Ni at 1.96–2.01 Å
O ×4 at 0.1620 0.9371 0.0476; neighbours 1 P at 1.49 Å, 1 Ni at 1.90 Å
O ×4 at 0.3674 0.9401 0.5633; neighbours 1 P at 1.50 Å, 1 Ni at 1.91 Å
O ×4 at 0.3716 0.9142 0.3119; neighbours 1 P at 1.56 Å, 2 Ni at 2.00–2.35 Å, 1 Li at 2.35 Å
O ×4 at 0.1251 0.9651 0.7979; neighbours 1 P at 1.54 Å, 2 Ni at 1.96–2.25 Å
O ×4 at 0.1283 0.8386 0.4380; neighbours 1 P at 1.53 Å, 1 Ni at 1.92 Å, 1 Li at 1.97 Å
O ×4 at 0.3672 0.8518 0.8849; neighbours 1 P at 1.55 Å, 1 Ni at 1.92 Å, 1 Li at 1.97 Å
O ×4 at 0.7580 0.8351 0.3449; neighbours 1 P at 1.54 Å, 2 Ni at 1.99–2.09 Å
O ×4 at 0.7579 0.8529 0.8434; neighbours 1 P at 1.55 Å, 2 Ni at 2.00 Å
O ×4 at 0.6767 0.7388 0.1280; neighbours 1 P at 1.55 Å, 2 Ni at 1.95–2.14 Å
O ×4 at 0.9897 0.7639 0.7011; neighbours 1 P at 1.52 Å, 1 Li at 1.93 Å, 1 Ni at 2.08 Å
Volume 240.6 Å³ per formula unit, formation energy -3876 kJ/mol

Relaxed crystal structures (±0.03 eV/atom)

### Li5Ni9P16O56
Space group P1 (No. 1), 86 atoms in the conventional cell
Cell: a = 9.302 Å, b = 10.547 Å, c = 12.309 Å, α = 114.61 °, β = 96.04 °, γ = 108.97 °
Li: neighbours 4 to 5 O at 1.93–2.44 Å
O: neighbours 1 to 2 P at 1.48–1.61 Å, 0 to 2 Ni at 1.83–2.34 Å, 0 to 2 Li at 1.93–2.44 Å
P: neighbours 4 O at 1.48–1.61 Å
Ni: neighbours 5 to 6 O at 1.83–2.34 Å
Volume 996.7 Å³ per formula unit, formation energy -2.041 eV/atom

---

### Li4NiP2O8
Space group P2_1/c (No. 14), 60 atoms in the conventional cell
Cell: a = 8.041 Å, b = 10.086 Å, c = 8.164 Å, β = 106.82 °
Li ×4 at 0.9051 0.3382 0.4046; neighbours 4 O at 1.94–2.08 Å
Li ×4 at 0.6538 0.3404 0.6484; neighbours 4 O at 1.90–2.01 Å
Li ×4 at 0.1563 0.3383 0.1605; neighbours 4 O at 1.90–1.95 Å
Li ×4 at 0.9816 0.4240 0.7351; neighbours 4 O at 1.97–2.01 Å
Ni ×4 at 0.6067 0.8506 0.6092; neighbours 4 O at 1.95 Å
P ×4 at 0.7887 0.0909 0.5236; neighbours 4 O at 1.53 Å
P ×4 at 0.7241 0.9120 0.9634; neighbours 4 O at 1.53–1.55 Å
O ×4 at 0.0616 0.6042 0.8101; neighbours 1 P at 1.54 Å, 3 Li at 1.93–1.97 Å
O ×4 at 0.3718 0.6608 0.9502; neighbours 1 P at 1.54 Å, 1 Ni at 1.96 Å, 1 Li at 1.97 Å
O ×4 at 0.4471 0.0912 0.1840; neighbours 1 P at 1.54 Å, 1 Li at 1.90 Å, 1 Ni at 1.95 Å
O ×4 at 0.7779 0.4475 0.5257; neighbours 1 P at 1.53 Å, 3 Li at 1.93–2.01 Å
O ×4 at 0.8401 0.3470 0.8738; neighbours 1 P at 1.53 Å, 3 Li at 1.94–2.01 Å
O ×4 at 0.1334 0.1503 0.1051; neighbours 1 P at 1.55 Å, 3 Li at 1.95–2.08 Å
O ×4 at 0.7522 0.5585 0.9891; neighbours 1 P at 1.55 Å, 1 Li at 1.91 Å, 1 Ni at 1.96 Å
O ×4 at 0.3019 0.3285 0.3891; neighbours 1 P at 1.53 Å, 1 Li at 1.90 Å, 1 Ni at 1.95 Å
Volume 158.5 Å³ per formula unit, formation energy -2.483 eV/atom

---

### LiNiPO4
Space group P2_1/c (No. 14), 84 atoms in the conventional cell
Cell: a = 8.636 Å, b = 7.545 Å, c = 17.048 Å, β = 120.34 °
Li ×4 at 0.3002 0.0524 0.5583; neighbours 5 O at 2.02–2.32 Å
Li ×4 at 0.6732 0.9375 0.9044; neighbours 4 O at 1.90–2.13 Å
Li ×4 at 0.9842 0.1983 0.2484; neighbours 3 O at 1.84 Å
Ni ×4 at 0.0714 0.7621 0.0908; neighbours 4 O at 1.94 Å
Ni ×4 at 0.6277 0.7430 0.7248; neighbours 4 O at 1.90–2.00 Å
Ni ×4 at 0.3388 0.7570 0.4424; neighbours 4 O at 1.93–1.98 Å
P ×4 at 0.0473 0.3444 0.0985; neighbours 4 O at 1.53–1.55 Å
P ×4 at 0.6191 0.1461 0.7164; neighbours 4 O at 1.53 Å
P ×4 at 0.2889 0.3545 0.4269; neighbours 4 O at 1.52–1.55 Å
O ×4 at 0.8466 0.4825 0.8828; neighbours 1 P at 1.53 Å, 1 Ni at 1.95 Å, 1 Li at 2.04 Å
O ×4 at 0.6210 0.6093 0.6285; neighbours 1 P at 1.52 Å, 1 Ni at 1.90 Å
O ×4 at 0.9039 0.7715 0.9609; neighbours 1 P at 1.55 Å, 1 Ni at 1.94 Å, 2 Li at 2.13–2.32 Å
O ×4 at 0.2520 0.7718 0.3106; neighbours 1 P at 1.53 Å, 1 Li at 1.85 Å, 1 Ni at 1.98 Å
O ×4 at 0.4025 0.2247 0.5059; neighbours 1 P at 1.55 Å, 1 Ni at 1.95 Å, 1 Li at 2.02 Å
O ×4 at 0.5470 0.9714 0.6643; neighbours 1 P at 1.53 Å, 1 Ni at 1.95 Å, 1 Li at 2.07 Å
O ×4 at 0.7117 0.1163 0.8201; neighbours 1 P at 1.55 Å, 1 Ni at 1.94 Å, 1 Li at 2.12 Å
O ×4 at 0.1081 0.2488 0.1888; neighbours 1 P at 1.53 Å, 1 Li at 1.85 Å, 1 Ni at 2.00 Å
O ×4 at 0.2728 0.5275 0.4700; neighbours 1 P at 1.54 Å, 1 Ni at 1.95 Å, 1 Li at 2.06 Å
O ×4 at 0.8451 0.3829 0.0477; neighbours 1 P at 1.53 Å, 1 Ni at 1.93 Å, 1 Li at 2.05 Å
O ×4 at 0.1007 0.2756 0.3669; neighbours 1 P at 1.54 Å, 1 Li at 1.84 Å, 1 Ni at 1.95 Å
O ×4 at 0.4579 0.2690 0.6890; neighbours 1 P at 1.54 Å, 1 Li at 1.90 Å, 1 Ni at 1.96 Å
Volume 79.9 Å³ per formula unit, formation energy -2.210 eV/atom

---

### Li2NiP2O7
Space group P-1 (No. 2), 24 atoms in the conventional cell
Cell: a = 5.085 Å, b = 6.502 Å, c = 8.531 Å, α = 111.79 °, β = 96.98 °, γ = 104.33 °
Li ×2 at 0.1728 0.7250 0.0622; neighbours 5 O at 1.98–2.30 Å
Li ×2 at 0.3189 0.1996 0.7183; neighbours 4 O at 1.86–2.17 Å
Ni ×2 at 0.0888 0.5947 0.3666; neighbours 6 O at 2.03–2.09 Å
P ×2 at 0.2381 0.1431 0.3685; neighbours 4 O at 1.50–1.60 Å
P ×2 at 0.5921 0.6793 0.8859; neighbours 4 O at 1.49–1.61 Å
O ×2 at 0.0818 0.8878 0.3200; neighbours 1 P at 1.52 Å, 2 Li at 1.93–2.22 Å, 1 Ni at 2.09 Å
O ×2 at 0.0486 0.2960 0.4088; neighbours 1 P at 1.53 Å, 2 Ni at 2.06 Å
O ×2 at 0.3122 0.5155 0.7718; neighbours 1 P at 1.50 Å, 1 Li at 1.94 Å, 1 Ni at 2.03 Å
O ×2 at 0.1847 0.4452 0.1271; neighbours 1 P at 1.54 Å, 2 Li at 2.03–2.10 Å, 1 Ni at 2.09 Å
O ×2 at 0.4226 0.1892 0.9317; neighbours 1 P at 1.49 Å, 2 Li at 1.86–1.98 Å
O ×2 at 0.4998 0.7679 0.4922; neighbours 1 P at 1.50 Å, 1 Ni at 2.04 Å, 1 Li at 2.17 Å
O ×2 at 0.6981 0.8734 0.8138; neighbours 2 P at 1.60 Å, 1 Li at 2.30 Å
Volume 123.3 Å³ per formula unit, formation energy -2.398 eV/atom

---

### LiNiP5O15
Space group Pc (No. 7), 44 atoms in the conventional cell
Cell: a = 4.977 Å, b = 9.353 Å, c = 13.135 Å, β = 110.81 °
Li ×2 at 0.7302 0.7279 0.3646; neighbours 3 O at 1.94–1.98 Å
Ni ×2 at 0.0543 0.5032 0.5083; neighbours 6 O at 1.97–2.27 Å
P ×2 at 0.0268 0.4878 0.2504; neighbours 4 O at 1.48–1.60 Å
P ×2 at 0.3727 0.0391 0.3360; neighbours 4 O at 1.46–1.61 Å
P ×2 at 0.6004 0.6866 0.5810; neighbours 4 O at 1.48–1.62 Å
P ×2 at 0.4870 0.6700 0.9256; neighbours 4 O at 1.47–1.63 Å
P ×2 at 0.5714 0.9751 0.6586; neighbours 4 O at 1.44–1.63 Å
O ×2 at 0.2626 0.3683 0.3081; neighbours 2 P at 1.59 Å
O ×2 at 0.7531 0.6132 0.6949; neighbours 2 P at 1.57–1.60 Å
O ×2 at 0.4899 0.1041 0.8647; neighbours 1 P at 1.46 Å, 1 Li at 1.98 Å
O ×2 at 0.4563 0.8434 0.9221; neighbours 2 P at 1.52–1.63 Å
O ×2 at 0.3936 0.6144 0.0125; neighbours 1 P at 1.47 Å, 1 Ni at 2.00 Å
O ×2 at 0.7238 0.3578 0.9981; neighbours 1 P at 1.49 Å, 1 Li at 1.94 Å, 1 Ni at 2.06 Å
O ×2 at 0.0318 0.0539 0.3075; neighbours 1 O at 1.46 Å, 1 P at 1.61 Å
O ×2 at 0.4544 0.1068 0.2406; neighbours 2 P at 1.58 Å
O ×2 at 0.9721 0.4236 0.8354; neighbours 1 P at 1.49 Å, 1 Li at 1.98 Å, 1 Ni at 2.27 Å
O ×2 at 0.2863 0.3170 0.0543; neighbours 1 P at 1.48 Å, 1 Ni at 2.01 Å
O ×2 at 0.3690 0.0771 0.5919; neighbours 1 P at 1.44 Å
O ×2 at 0.8643 0.0560 0.7332; neighbours 1 O at 1.46 Å, 1 P at 1.63 Å
O ×2 at 0.6952 0.1478 0.1091; neighbours 2 P at 1.55–1.62 Å
O ×2 at 0.1062 0.5582 0.1645; neighbours 1 P at 1.48 Å, 1 Ni at 2.06 Å
O ×2 at 0.7834 0.3520 0.4300; neighbours 1 P at 1.47 Å, 1 Ni at 1.97 Å
Volume 285.8 Å³ per formula unit, formation energy -2.128 eV/atom

---

### LiNiP2O7
Space group P2_1/c (No. 14), 44 atoms in the conventional cell
Cell: a = 6.713 Å, b = 8.061 Å, c = 8.959 Å, β = 110.27 °
Li ×4 at 0.2887 0.5634 0.4149; neighbours 5 O at 1.91–2.18 Å
Ni ×4 at 0.1966 0.9278 0.3204; neighbours 5 O at 1.84–2.01 Å
P ×4 at 0.9585 0.7188 0.0303; neighbours 4 O at 1.51–1.56 Å
P ×4 at 0.5599 0.7389 0.7404; neighbours 4 O at 1.48–1.60 Å
O ×4 at 0.9950 0.5739 0.1470; neighbours 1 P at 1.53 Å, 1 Ni at 1.84 Å
O ×4 at 0.9643 0.8839 0.1115; neighbours 1 P at 1.51 Å, 1 Ni at 2.01 Å, 1 Li at 2.18 Å
O ×4 at 0.1216 0.7731 0.4456; neighbours 1 P at 1.53 Å, 1 Ni at 1.86 Å, 1 Li at 2.10 Å
O ×4 at 0.7355 0.6808 0.9043; neighbours 2 P at 1.56–1.60 Å
O ×4 at 0.6404 0.2479 0.7122; neighbours 1 P at 1.55 Å, 1 Ni at 1.87 Å, 1 Li at 2.05 Å
O ×4 at 0.6160 0.9136 0.7058; neighbours 1 P at 1.52 Å, 1 Ni at 1.86 Å
O ×4 at 0.5430 0.6162 0.6144; neighbours 1 P at 1.48 Å, 2 Li at 1.91–2.04 Å
Volume 113.7 Å³ per formula unit, formation energy -2.134 eV/atom

---

### LiNiPO4
Space group P2_1/c (No. 14), 112 atoms in the conventional cell
Cell: a = 13.360 Å, b = 5.058 Å, c = 21.167 Å, β = 127.65 °
Li ×4 at 0.5993 0.8185 0.9515; neighbours 4 O at 1.97–2.23 Å
Li ×4 at 0.3847 0.2548 0.7071; neighbours 4 O at 1.92–2.12 Å
Li ×4 at 0.3983 0.8585 0.6222; neighbours 5 O at 2.07–2.24 Å
Li ×4 at 0.9135 0.6649 0.1408; neighbours 5 O at 2.02–2.43 Å
Ni ×4 at 0.6292 0.7217 0.1222; neighbours 6 O at 2.03–2.24 Å
Ni ×4 at 0.8873 0.2092 0.3728; neighbours 6 O at 1.95–2.18 Å
Ni ×4 at 0.8047 0.2221 0.1889; neighbours 5 O at 1.96–2.09 Å
Ni ×4 at 0.0730 0.6786 0.4670; neighbours 6 O at 1.95–2.27 Å
P ×4 at 0.3952 0.7891 0.7874; neighbours 4 O at 1.53–1.56 Å
P ×4 at 0.1616 0.2244 0.5405; neighbours 4 O at 1.50–1.56 Å
P ×4 at 0.6730 0.2944 0.0281; neighbours 4 O at 1.52–1.57 Å
P ×4 at 0.9230 0.7053 0.2871; neighbours 4 O at 1.51–1.55 Å
O ×4 at 0.3412 0.6305 0.8225; neighbours 1 P at 1.54 Å, 2 Ni at 1.96–2.03 Å
O ×4 at 0.1141 0.4331 0.5704; neighbours 1 P at 1.55 Å, 3 Ni at 2.18–2.27 Å
O ×4 at 0.6535 0.0405 0.0595; neighbours 1 P at 1.54 Å, 1 Li at 2.23 Å, 1 Ni at 2.24 Å
O ×4 at 0.1170 0.9529 0.5451; neighbours 1 P at 1.52 Å, 2 Ni at 1.95 Å
O ×4 at 0.5492 0.4238 0.9581; neighbours 1 P at 1.54 Å, 1 Ni at 2.04 Å, 2 Li at 2.14–2.22 Å
O ×4 at 0.2932 0.9084 0.7053; neighbours 1 P at 1.53 Å, 1 Ni at 2.01 Å, 1 Li at 2.12 Å
O ×4 at 0.8022 0.8450 0.2174; neighbours 1 P at 1.54 Å, 2 Ni at 2.01–2.03 Å
O ×4 at 0.8937 0.4215 0.2971; neighbours 1 P at 1.54 Å, 2 Ni at 1.97–2.09 Å, 1 Li at 2.43 Å
O ×4 at 0.9763 0.8743 0.3624; neighbours 1 P at 1.55 Å, 2 Ni at 2.02–2.16 Å, 1 Li at 2.11 Å
O ×4 at 0.4697 0.0226 0.8464; neighbours 1 P at 1.56 Å, 2 Li at 2.08–2.24 Å, 1 Ni at 2.22 Å
O ×4 at 0.0876 0.2917 0.4501; neighbours 1 P at 1.56 Å, 1 Li at 2.02 Å, 2 Ni at 2.02–2.16 Å
O ×4 at 0.7451 0.4975 0.0986; neighbours 1 P at 1.57 Å, 1 Li at 2.03 Å, 2 Ni at 2.09–2.21 Å
O ×4 at 0.4742 0.5918 0.7797; neighbours 1 P at 1.53 Å, 3 Li at 1.92–2.11 Å
O ×4 at 0.3026 0.2341 0.5871; neighbours 1 P at 1.50 Å, 3 Li at 1.97–2.15 Å
O ×4 at 0.7482 0.2328 0.9974; neighbours 1 P at 1.52 Å, 1 Ni at 2.04 Å, 1 Li at 2.14 Å
O ×4 at 0.0188 0.6841 0.2716; neighbours 1 P at 1.51 Å, 1 Ni at 1.97 Å, 1 Li at 2.21 Å
Volume 70.8 Å³ per formula unit, formation energy -2.222 eV/atom

---

### LiNiP2O7
Space group P-1 (No. 2), 22 atoms in the conventional cell
Cell: a = 6.029 Å, b = 6.060 Å, c = 6.806 Å, α = 84.07 °, β = 67.96 °, γ = 81.92 °
Li ×2 at 0.7111 0.0187 0.8377; neighbours 4 O at 1.84–2.05 Å
Ni ×2 at 0.0916 0.6383 0.7747; neighbours 6 O at 1.86–2.30 Å
P ×2 at 0.6507 0.5984 0.6539; neighbours 4 O at 1.50–1.59 Å
P ×2 at 0.2197 0.1326 0.7572; neighbours 4 O at 1.47–1.58 Å
O ×2 at 0.9553 0.6632 0.1374; neighbours 1 P at 1.55 Å, 2 Ni at 1.89–2.30 Å
O ×2 at 0.3950 0.0490 0.8582; neighbours 1 P at 1.47 Å, 2 Li at 1.84–1.94 Å
O ×2 at 0.2236 0.3152 0.2160; neighbours 1 P at 1.53 Å, 1 Ni at 1.86 Å, 1 Li at 2.05 Å
O ×2 at 0.2230 0.6111 0.4579; neighbours 1 P at 1.50 Å, 1 Ni at 2.01 Å
O ×2 at 0.0625 0.9578 0.7510; neighbours 1 P at 1.53 Å, 1 Ni at 1.92 Å, 1 Li at 1.96 Å
O ×2 at 0.3904 0.5867 0.8015; neighbours 1 P at 1.52 Å, 1 Ni at 1.86 Å
O ×2 at 0.3623 0.2084 0.5193; neighbours 2 P at 1.58 Å
Volume 113.9 Å³ per formula unit, formation energy -2.157 eV/atom